# Relaxed crystal structure (calculated, ±0.03 eV per atom)

Li4Co3O7
Space group C2 (No. 5), 56 atoms in the conventional cell
Cell: a = 20.369 Å, b = 2.799 Å, c = 7.934 Å, β = 101.93 °
Li ×2; neighbours 6 O at 1.98–2.10 Å
Li ×4; neighbours 6 O at 1.95–2.13 Å
Li ×4; neighbours 6 O at 2.05–2.12 Å
Li ×4; neighbours 6 O at 2.02–2.19 Å
Li ×2; neighbours 6 O at 2.00–2.05 Å
Co ×4; neighbours 6 O at 1.78–1.95 Å
Co ×4; neighbours 6 O at 1.91 Å
Co ×4; neighbours 6 O at 1.90 Å
O ×4; neighbours 2 Co at 1.86–1.90 Å, 4 Li at 1.98–2.10 Å
O ×4; neighbours 3 Co at 1.90–1.93 Å, 3 Li at 2.07–2.12 Å
O ×4; neighbours 3 Co at 1.91 Å, 3 Li at 2.05–2.13 Å
O ×4; neighbours 3 Co at 1.90–1.95 Å, 3 Li at 2.10–2.19 Å
O ×4; neighbours 1 Co at 1.78 Å, 5 Li at 1.95–2.05 Å
O ×4; neighbours 3 Co at 1.91 Å, 3 Li at 2.07 Å
O ×4; neighbours 3 Co at 1.91 Å, 3 Li at 2.07–2.11 Å
Volume 110.6 Å³ per formula unit, formation energy -24.23 eV per formula unit